## Crystal structures (computed, machine-learned potential, ±0.03 eV/atom)

LiV2O4
Space group P-1 (No. 2), 7 atoms in the conventional cell
Cell: a = 2.877 Å, b = 5.093 Å, c = 5.156 Å, α = 110.55 °, β = 90.29 °, γ = 91.25 °
Li ×1 at 0.5000 0.0000 0.5000
V ×1 at 0.5000 0.5000 0.0000
V ×1 at 0.0000 0.0000 0.0000
O ×2 at 0.5139 0.7742 0.7897
O ×2 at 0.9922 0.2480 0.7823
Volume 70.7 Å³ per formula unit, formation energy -2.452 eV/atom

LiV24O58
Space group P1 (No. 1), 83 atoms in the conventional cell
Cell: a = 7.209 Å, b = 10.701 Å, c = 14.065 Å, α = 76.86 °, β = 82.71 °, γ = 70.33 °
Li: neighbours 4 O at 1.89–2.03 Å
V: neighbours 6 O at 1.56–2.72 Å
O: neighbours 1 to 4 V at 1.56–2.72 Å, 0 to 1 Li at 1.89–2.03 Å
Volume 993.5 Å³ per formula unit, formation energy -2.366 eV/atom

Li7V5O12
Space group P1 (No. 1), 24 atoms in the conventional cell
Cell: a = 4.953 Å, b = 4.975 Å, c = 9.436 Å, α = 94.88 °, β = 93.69 °, γ = 118.03 °
Li ×1 at 0.2452 0.7676 0.0025
Li ×1 at 0.6713 0.8518 0.2476
Li ×1 at 0.8565 0.6739 0.7532
Li ×1 at 0.1494 0.3294 0.7545
Li ×1 at 0.3206 0.1412 0.2451
Li ×1 at 0.7566 0.2499 0.5007
Li ×1 at 0.9213 0.0788 0.0000
V ×1 at 0.0833 0.9227 0.5009
V ×1 at 0.5094 0.9892 0.7636
V ×1 at 0.0017 0.4837 0.2371
V ×1 at 0.4233 0.5724 0.4992
V ×1 at 0.5800 0.4259 0.0004
O ×1 at 0.2389 0.0664 0.8767
O ×1 at 0.9325 0.7580 0.1224
O ×1 at 0.3477 0.8414 0.3745
O ×1 at 0.1579 0.6485 0.6276
O ×1 at 0.5390 0.7267 0.8698
O ×1 at 0.2767 0.4619 0.1273
O ×1 at 0.7340 0.5572 0.3802
O ×1 at 0.4421 0.2660 0.6181
O ×1 at 0.8353 0.3578 0.8688
O ×1 at 0.6432 0.1598 0.1324
O ×1 at 0.0522 0.2222 0.3745
O ×1 at 0.7820 0.9477 0.6227
Volume 203.0 Å³ per formula unit, formation energy -2.494 eV/atom

Li2V5O10
Space group P-1 (No. 2), 34 atoms in the conventional cell
Cell: a = 4.994 Å, b = 5.064 Å, c = 14.693 Å, α = 95.08 °, β = 98.93 °, γ = 102.28 °
Li ×2 at 0.5358 0.7570 0.5496
Li ×2 at 0.5257 0.2680 0.0456
V ×2 at 0.4959 0.2498 0.2483
V ×2 at 0.0268 0.5504 0.4085
V ×2 at 0.0204 0.0449 0.9091
V ×2 at 0.9563 0.9924 0.3051
V ×2 at 0.9555 0.4943 0.8006
O ×2 at 0.2260 0.3618 0.3207
O ×2 at 0.2154 0.8695 0.8126
O ×2 at 0.7783 0.5699 0.4926
O ×2 at 0.7783 0.0780 0.9960
O ×2 at 0.7885 0.6086 0.2858
O ×2 at 0.7929 0.1068 0.7788
O ×2 at 0.2643 0.8459 0.6391
O ×2 at 0.2735 0.3229 0.1386
O ×2 at 0.1906 0.8882 0.4103
O ×2 at 0.1846 0.3800 0.9096
Volume 177.9 Å³ per formula unit, formation energy -2.466 eV/atom

LiVO3
Space group C2/c (No. 15), 40 atoms in the conventional cell
Cell: a = 10.149 Å, b = 8.284 Å, c = 5.865 Å, β = 111.05 °
Li ×4 at 0.5000 0.5757 0.7500
Li ×4 at 0.5000 0.2134 0.7500
V ×8 at 0.7146 0.9047 0.7364
O ×8 at 0.3535 0.0327 0.5781
O ×8 at 0.6107 0.6126 0.1632
O ×8 at 0.6480 0.7252 0.7277
Volume 57.5 Å³ per formula unit, formation energy -2.433 eV/atom

Li3V24O58
Space group P1 (No. 1), 85 atoms in the conventional cell
Cell: a = 7.201 Å, b = 10.071 Å, c = 14.177 Å, α = 102.30 °, β = 97.00 °, γ = 90.10 °
Li: neighbours 4 to 5 O at 1.87–2.30 Å
V: neighbours 6 O at 1.57–2.69 Å
O: neighbours 1 to 4 V at 1.57–2.69 Å, 0 to 1 Li at 1.87–2.30 Å
Volume 996.6 Å³ per formula unit, formation energy -2.397 eV/atom

---

## Crystal structures (±3 kJ/mol per atom)

### Li7V5O12
Space group C2/m (No. 12), 48 atoms in the conventional cell
Cell: a = 4.957 Å, b = 8.723 Å, c = 9.733 Å, β = 100.82 °
Li ×8 at 0.7384 0.8383 0.2439; neighbours 6 O at 2.05–2.18 Å
Li ×4 at 0.7494 0.5000 0.2471; neighbours 6 O at 2.00–2.14 Å
Li ×2 at 0.0000 0.5000 0.0000; neighbours 6 O at 2.03–2.11 Å
V ×2 at 0.5000 0.5000 0.5000; neighbours 6 O at 2.00 Å, 4 V at 2.87 Å
V ×4 at 0.5000 0.8336 0.5000; neighbours 6 O at 1.99–2.02 Å, 4 V at 2.87 Å
V ×4 at 0.0000 0.8414 0.0000; neighbours 6 O at 1.85–2.05 Å, 1 V at 2.77 Å
O ×8 at 0.1237 0.8339 0.3842; neighbours 3 V at 1.99–2.01 Å, 3 Li at 2.13–2.18 Å
O ×8 at 0.6555 0.8243 0.8879; neighbours 2 V at 1.85–2.05 Å, 4 Li at 2.05–2.13 Å
O ×4 at 0.8859 0.0000 0.1163; neighbours 2 V at 1.94 Å, 4 Li at 2.00–2.10 Å
O ×4 at 0.3791 0.0000 0.6191; neighbours 3 V at 2.01 Å, 3 Li at 2.05–2.10 Å
Volume 206.7 Å³ per formula unit, formation energy -5799 kJ/mol

### LiV4O8
Space group Cm (No. 8), 26 atoms in the conventional cell
Cell: a = 7.736 Å, b = 6.324 Å, c = 5.708 Å, β = 90.34 °
Li ×2 at 0.2995 0.5000 0.7536; neighbours 4 O at 1.82–1.93 Å
V ×2 at 0.5799 0.5000 0.0046; neighbours 5 O at 1.71–1.97 Å, 1 V at 2.79 Å
V ×2 at 0.5799 0.5000 0.4930; neighbours 5 O at 1.74–1.97 Å, 1 V at 2.79 Å
V ×2 at 0.9744 0.5000 0.7548; neighbours 6 O at 1.89–2.03 Å, 1 V at 2.86 Å
V ×2 at 0.0232 0.5000 0.2584; neighbours 6 O at 1.69–2.22 Å, 1 V at 2.86 Å
O ×2 at 0.1455 0.5000 0.9928; neighbours 2 V at 1.79–1.89 Å, 1 Li at 1.82 Å
O ×2 at 0.1535 0.5000 0.4965; neighbours 2 V at 1.69–2.03 Å, 1 Li at 1.85 Å
O ×4 at 0.9983 0.8157 0.7475; neighbours 1 Li at 1.93 Å, 3 V at 1.97–2.01 Å
O ×4 at 0.0147 0.8131 0.2487; neighbours 3 V at 1.89–1.98 Å
O ×2 at 0.8012 0.5000 0.0112; neighbours 3 V at 1.71–2.22 Å
O ×2 at 0.8045 0.5000 0.4925; neighbours 3 V at 1.74–2.16 Å
Volume 139.6 Å³ per formula unit, formation energy -3032 kJ/mol

### LiV2O4
Space group Imma (No. 74), 28 atoms in the conventional cell
Cell: a = 5.776 Å, b = 5.834 Å, c = 8.209 Å
Li ×4 at 0.2500 0.2500 0.7500; neighbours 6 O at 2.04–2.10 Å
V ×4 at 0.0000 0.0000 0.5000; neighbours 6 O at 1.96–2.02 Å
V ×4 at 0.0000 0.2500 0.1295; neighbours 4 O at 1.77–1.83 Å
O ×8 at 0.2572 0.2500 0.9985; neighbours 3 V at 1.83–2.02 Å, 1 Li at 2.04 Å
O ×8 at 0.5000 0.9902 0.7618; neighbours 2 V at 1.77–1.96 Å, 2 Li at 2.10 Å
Volume 69.2 Å³ per formula unit, formation energy -1668 kJ/mol

### Li4V9O18
Space group Pmc2_1 (No. 26), 62 atoms in the conventional cell
Cell: a = 2.929 Å, b = 8.293 Å, c = 26.398 Å
Li ×2 at 0.5000 0.9711 0.9570; neighbours 5 O at 2.08–2.25 Å
Li ×2 at 0.5000 0.9472 0.2095; neighbours 5 O at 2.04–2.18 Å
Li ×2 at 0.5000 0.4685 0.5422; neighbours 5 O at 2.08–2.24 Å
Li ×2 at 0.5000 0.4468 0.2904; neighbours 5 O at 2.04–2.18 Å
V ×2 at 0.5000 0.7494 0.5002; neighbours 6 O at 1.83–1.99 Å
V ×2 at 0.5000 0.7492 0.1167; neighbours 6 O at 1.79–2.09 Å
V ×2 at 0.5000 0.8182 0.3147; neighbours 6 O at 1.94–2.05 Å
V ×2 at 0.0000 0.8824 0.5859; neighbours 6 O at 1.91–2.03 Å
V ×2 at 0.0000 0.8733 0.7886; neighbours 6 O at 1.81–2.03 Å
V ×2 at 0.5000 0.2497 0.3833; neighbours 6 O at 1.78–2.09 Å
V ×2 at 0.5000 0.3181 0.1852; neighbours 6 O at 1.94–2.05 Å
V ×2 at 0.0000 0.3819 0.9143; neighbours 6 O at 1.91–2.03 Å
V ×2 at 0.0000 0.3732 0.7114; neighbours 6 O at 1.81–2.03 Å
O ×2 at 0.5000 0.7771 0.4313; neighbours 3 V at 1.83–2.02 Å, 1 Li at 2.20 Å
O ×2 at 0.5000 0.7222 0.5689; neighbours 3 V at 1.83–2.03 Å, 1 Li at 2.22 Å
O ×2 at 0.0000 0.8357 0.9206; neighbours 2 V at 1.90 Å, 2 Li at 2.08 Å
O ×2 at 0.0000 0.8070 0.1701; neighbours 3 V at 1.85–2.09 Å, 2 Li at 2.14 Å
O ×2 at 0.0000 0.7943 0.6526; neighbours 3 V at 1.91–1.94 Å
O ×2 at 0.5000 0.8317 0.7432; neighbours 3 V at 1.92–1.97 Å, 1 Li at 2.04 Å
O ×2 at 0.0000 0.9084 0.5096; neighbours 3 V at 1.99–2.02 Å, 2 Li at 2.25 Å
O ×2 at 0.0000 0.9170 0.2700; neighbours 3 V at 1.81–2.05 Å, 2 Li at 2.18 Å
O ×2 at 0.5000 0.9469 0.8366; neighbours 4 V at 2.03 Å
O ×2 at 0.5000 0.9548 0.0966; neighbours 3 V at 1.79–2.01 Å
O ×2 at 0.0000 0.3354 0.5793; neighbours 2 V at 1.90 Å, 2 Li at 2.08 Å
O ×2 at 0.0000 0.3071 0.3299; neighbours 3 V at 1.85–2.09 Å, 2 Li at 2.14 Å
O ×2 at 0.0000 0.2938 0.8476; neighbours 3 V at 1.91–1.94 Å
O ×2 at 0.5000 0.3319 0.7569; neighbours 3 V at 1.92–1.97 Å, 1 Li at 2.04 Å
O ×2 at 0.0000 0.4092 0.9906; neighbours 3 V at 1.98–2.03 Å, 2 Li at 2.24 Å
O ×2 at 0.0000 0.4170 0.2299; neighbours 3 V at 1.81–2.05 Å, 2 Li at 2.18 Å
O ×2 at 0.5000 0.4468 0.6634; neighbours 4 V at 2.03 Å
O ×2 at 0.5000 0.4551 0.4035; neighbours 3 V at 1.78–2.01 Å
Volume 320.6 Å³ per formula unit, formation energy -7325 kJ/mol